Relaxed crystal structures (calculated, ±0.05 eV per atom)

### Ta2TcOs
Space group P4/mmm (No. 123), 4 atoms in the conventional cell
Cell: a = 4.462 Å, c = 3.169 Å
Ta ×2 at 0.0000 0.5000 0.5000
Tc ×1 at 0.5000 0.5000 0.0000
Os ×1 at 0.0000 0.0000 0.0000
Volume 63.1 Å³ per formula unit, formation energy -1.78 eV per formula unit
Same arrangement of atoms: Y2RhAg, Nb2CrRe, TiVMo2, Nb2MnTc

---

### Ta2TcOs
Space group Fm-3m (No. 225), 16 atoms in the conventional cell
Cell: a = 6.318 Å
Ta ×8 at 0.2500 0.7500 0.2500
Tc ×4 at 0.0000 0.5000 0.0000
Os ×4 at 0.0000 0.0000 0.0000
Volume 63.1 Å³ per formula unit, formation energy -1.82 eV per formula unit
Same arrangement of atoms: MgSm2Ru, HfAgAu2, MnRu2Sn, LiPd2Si

---

### TaOsTe4
Space group Pmn2_1 (No. 31), 24 atoms in the conventional cell
Cell: a = 3.724 Å, b = 12.344 Å, c = 13.235 Å
Ta ×2 at 0.5000 0.9483 0.5061
Ta ×2 at 0.5000 0.7183 0.9897
Te ×2 at 0.5000 0.9273 0.8923
Te ×2 at 0.5000 0.8118 0.3484
Te ×2 at 0.5000 0.6598 0.5949
Te ×2 at 0.5000 0.5778 0.1435
Te ×2 at 0.5000 0.4278 0.8956
Te ×2 at 0.5000 0.3303 0.3438
Te ×2 at 0.5000 0.1577 0.6061
Te ×2 at 0.5000 0.1016 0.1519
Os ×2 at 0.5000 0.4631 0.5034
Os ×2 at 0.5000 0.2310 0.9884
Volume 152.1 Å³ per formula unit, formation energy -1.85 eV per formula unit